Crystal structures (calculated, ±1.2 kcal/mol per atom)

Mn3N4
Space group P6_3/m (No. 176), 14 atoms in the conventional cell
Cell: a = 7.749 Å, c = 2.827 Å
Mn ×6 at 0.6714 0.1370 0.2500; neighbours 6 N at 1.89–2.09 Å, 4 Mn at 2.67–2.81 Å
N ×6 at 0.9573 0.3311 0.2500; neighbours 4 Mn at 1.89–2.04 Å
N ×2 at 0.3333 0.6667 0.2500; neighbours 6 Mn at 2.09 Å
Volume 73.5 Å³ per formula unit, formation energy -4 kcal/mol

Na7MnN4
Space group P-43n (No. 218), 96 atoms in the conventional cell
Cell: a = 11.035 Å
Na ×6 at 0.5000 0.5000 0.0000; neighbours 4 N at 2.33 Å
Na ×6 at 0.5000 0.0000 0.7500; neighbours 4 N at 2.53 Å
Na ×8 at 0.7796 0.2204 0.7796; neighbours 4 N at 2.35–2.73 Å
Na ×12 at 0.0000 0.0000 0.7361; neighbours 4 N at 2.38–2.63 Å
Na ×24 at 0.0295 0.2392 0.7470; neighbours 4 N at 2.32–2.71 Å
Mn ×2 at 0.0000 0.0000 0.0000; neighbours 4 N at 1.86 Å
Mn ×6 at 0.0000 0.5000 0.7500; neighbours 4 N at 1.88 Å
N ×8 at 0.9028 0.0972 0.9028; neighbours 1 Mn at 1.86 Å, 7 Na at 2.35–2.71 Å
N ×24 at 0.9083 0.3913 0.6559; neighbours 1 Mn at 1.88 Å, 7 Na at 2.32–2.73 Å
Volume 168.0 Å³ per formula unit, formation energy 11 kcal/mol
Same arrangement of atoms: Li7PN4

Na2MnN2
Space group Pnma (No. 62), 20 atoms in the conventional cell
Cell: a = 6.067 Å, b = 4.821 Å, c = 10.506 Å
Na ×4 at 0.0763 0.7500 0.8186; neighbours 3 N at 2.38–2.47 Å
Na ×4 at 0.6794 0.7500 0.0400; neighbours 5 N at 2.50–2.78 Å
Mn ×4 at 0.2283 0.7500 0.1679; neighbours 3 N at 1.62–1.77 Å
N ×4 at 0.9559 0.7500 0.2292; neighbours 2 Mn at 1.75–1.77 Å, 4 Na at 2.47–2.78 Å
N ×4 at 0.2690 0.7500 0.0159; neighbours 1 Mn at 1.62 Å, 4 Na at 2.38–2.50 Å
Volume 76.8 Å³ per formula unit, formation energy -16 kcal/mol

Na3MnN2
Space group P1 (No. 1), 48 atoms in the conventional cell
Cell: a = 9.422 Å, b = 9.516 Å, c = 9.704 Å, α = 113.42 °, β = 110.68 °, γ = 98.62 °
Na ×1 at 0.3510 0.3353 0.2535; neighbours 4 N at 2.35–2.60 Å
Na ×1 at 0.8723 0.4025 0.2764; neighbours 3 N at 2.47–2.51 Å
Na ×1 at 0.4679 0.1587 0.0310; neighbours 3 N at 2.30–2.73 Å
Na ×1 at 0.1371 0.9957 0.4257; neighbours 3 N at 2.51–2.61 Å
Na ×1 at 0.7559 0.0357 0.9661; neighbours 4 N at 2.49–2.79 Å
Na ×1 at 0.5158 0.5101 0.6978; neighbours 4 N at 2.33–2.58 Å
Na ×1 at 0.6647 0.1355 0.7101; neighbours 4 N at 2.41–2.98 Å
Na ×1 at 0.1107 0.3628 0.5872; neighbours 4 N at 2.41–2.77 Å
Na ×1 at 0.9046 0.7204 0.9795; neighbours 3 N at 2.50–3.10 Å
Na ×1 at 0.4695 0.8561 0.2327; neighbours 5 N at 2.50–2.74 Å
Na ×1 at 0.7135 0.4227 0.5399; neighbours 3 N at 2.36–2.44 Å
Na ×1 at 0.7580 0.7995 0.2064; neighbours 4 N at 2.40–2.67 Å
Na ×1 at 0.8279 0.8140 0.7004; neighbours 4 N at 2.36–2.94 Å
Na ×1 at 0.9806 0.4536 0.7965; neighbours 4 N at 2.32–2.61 Å
Na ×1 at 0.4576 0.7459 0.9011; neighbours 3 N at 2.45–2.78 Å
Na ×1 at 0.8930 0.0806 0.5689; neighbours 3 N at 2.31–2.78 Å
Na ×1 at 0.2415 0.9747 0.0854; neighbours 4 N at 2.44–2.53 Å
Na ×1 at 0.6207 0.5613 0.2555; neighbours 4 N at 2.42–2.99 Å
Na ×1 at 0.1760 0.7077 0.2218; neighbours 4 N at 2.32–2.73 Å
Na ×1 at 0.9703 0.7469 0.4797; neighbours 4 N at 2.37–2.89 Å
Na ×1 at 0.9890 0.3607 0.0379; neighbours 5 N at 2.41–3.06 Å
Na ×1 at 0.3713 0.9128 0.6931; neighbours 3 N at 2.36–2.40 Å
Na ×1 at 0.2607 0.5520 0.4618; neighbours 3 N at 2.55–2.65 Å
Na ×1 at 0.3835 0.2628 0.7739; neighbours 4 N at 2.42–3.03 Å
Mn ×1 at 0.4288 0.1419 0.4397; neighbours 3 N at 2.02–2.07 Å
Mn ×1 at 0.7088 0.4609 0.9827; neighbours 4 N at 1.78–1.89 Å
Mn ×1 at 0.7129 0.1179 0.2802; neighbours 2 N at 1.88–1.94 Å
Mn ×1 at 0.0754 0.1614 0.2535; neighbours 3 N at 1.82–1.83 Å
Mn ×1 at 0.5102 0.7790 0.4731; neighbours 4 N at 1.76–1.99 Å
Mn ×1 at 0.3198 0.5122 0.0060; neighbours 4 N at 2.15–2.21 Å
Mn ×1 at 0.1260 0.7223 0.7733; neighbours 3 N at 1.74–1.86 Å
Mn ×1 at 0.1182 0.1158 0.8818; neighbours 3 N at 1.83–1.88 Å
N ×1 at 0.3984 0.9404 0.4715; neighbours 2 Mn at 1.99–2.06 Å, 5 Na at 2.36–2.52 Å
N ×1 at 0.5391 0.5452 0.9790; neighbours 2 Mn at 1.89–2.17 Å, 5 Na at 2.42–2.54 Å
N ×1 at 0.9689 0.5626 0.5864; neighbours 1 Mn at 1.74 Å, 6 Na at 2.36–2.93 Å
N ×1 at 0.0585 0.1307 0.0487; neighbours 2 Mn at 1.83–1.86 Å, 4 Na at 2.41–2.60 Å
N ×1 at 0.7323 0.4271 0.7975; neighbours 1 Mn at 1.80 Å, 6 Na at 2.32–3.06 Å
N ×1 at 0.9106 0.0783 0.2883; neighbours 2 Mn at 1.83–1.94 Å, 5 Na at 2.47–2.78 Å
N ×1 at 0.5286 0.1631 0.2924; neighbours 2 Mn at 1.88–2.02 Å, 5 Na at 2.38–2.67 Å
N ×1 at 0.8987 0.6075 0.1773; neighbours 1 Mn at 1.87 Å, 7 Na at 2.40–2.99 Å
N ×1 at 0.6646 0.2710 0.9796; neighbours 1 Mn at 1.78 Å, 6 Na at 2.30–2.83 Å
N ×1 at 0.2677 0.2677 0.4430; neighbours 2 Mn at 1.82–2.07 Å, 6 Na at 2.41–3.03 Å
N ×1 at 0.3759 0.5926 0.2712; neighbours 2 Mn at 1.84–2.20 Å, 5 Na at 2.32–2.74 Å
N ×1 at 0.1727 0.9292 0.7941; neighbours 2 Mn at 1.86 Å, 5 Na at 2.40–2.94 Å
N ×1 at 0.5443 0.7578 0.6594; neighbours 1 Mn at 1.82 Å, 6 Na at 2.38–2.79 Å
N ×1 at 0.1394 0.2772 0.8254; neighbours 2 Mn at 1.83–2.15 Å, 5 Na at 2.44–2.83 Å
N ×1 at 0.2173 0.6887 0.9512; neighbours 2 Mn at 1.81–2.21 Å, 6 Na at 2.39–3.10 Å
N ×1 at 0.6897 0.8419 0.4622; neighbours 1 Mn at 1.76 Å, 7 Na at 2.31–2.98 Å
Volume 87.9 Å³ per formula unit, formation energy -3 kcal/mol

NaMnP2NO10
Space group Cc (No. 9), 60 atoms in the conventional cell
Cell: a = 8.987 Å, b = 16.796 Å, c = 5.357 Å, β = 106.99 °
Na ×4 at 0.6068 0.5678 0.8410; neighbours 7 O at 2.25–2.77 Å
Mn ×4 at 0.6486 0.7594 0.5931; neighbours 6 O at 1.64–2.06 Å
P ×4 at 0.4499 0.7745 0.9848; neighbours 4 O at 1.51–1.60 Å
P ×4 at 0.4375 0.6301 0.2302; neighbours 4 O at 1.47–1.62 Å
N ×4 at 0.5709 0.9579 0.2558; neighbours 1 O at 1.17 Å
O ×4 at 0.5125 0.8109 0.2529; neighbours 1 P at 1.51 Å, 1 Mn at 2.06 Å
O ×4 at 0.5129 0.8069 0.7732; neighbours 1 P at 1.51 Å, 1 Mn at 1.94 Å
O ×4 at 0.2709 0.7777 0.8886; neighbours 1 P at 1.54 Å, 1 Mn at 1.87 Å
O ×4 at 0.4924 0.6821 0.0175; neighbours 2 P at 1.60–1.62 Å, 1 Na at 2.49 Å
O ×4 at 0.5190 0.6663 0.4987; neighbours 1 P at 1.54 Å, 1 Mn at 1.93 Å, 1 Na at 2.42 Å
O ×4 at 0.4852 0.5479 0.1952; neighbours 1 P at 1.47 Å, 2 Na at 2.25–2.47 Å
O ×4 at 0.2610 0.6437 0.1586; neighbours 1 P at 1.54 Å, 1 Mn at 1.89 Å
O ×4 at 0.7523 0.7141 0.8582; neighbours 1 Mn at 1.64 Å, 1 Na at 2.77 Å
O ×4 at 0.3040 0.9522 0.1027; neighbours 1 O at 1.42 Å, 2 Na at 2.49–2.72 Å
O ×4 at 0.9489 0.5283 0.7846; neighbours 1 N at 1.17 Å, 1 O at 1.42 Å
Volume 193.3 Å³ per formula unit, formation energy -499 kcal/mol

Mn2NbN3
Space group Cmcm (No. 63), 24 atoms in the conventional cell
Cell: a = 10.604 Å, b = 6.422 Å, c = 4.367 Å
Mn ×8 at 0.1710 0.1604 0.7500; neighbours 5 N at 2.13–2.20 Å
Nb ×4 at 0.5000 0.1737 0.7500; neighbours 5 N at 1.93–2.19 Å
N ×8 at 0.6561 0.6702 0.2500; neighbours 1 Nb at 1.93 Å, 4 Mn at 2.13–2.19 Å
N ×4 at 0.5000 0.1448 0.2500; neighbours 3 Nb at 2.05–2.19 Å, 2 Mn at 2.20 Å
Volume 74.3 Å³ per formula unit, formation energy -89 kcal/mol